# Relaxed crystal structure (calculated, ±0.03 eV per atom)

Na2Lu2B2TeO10
Space group P2_1/c (No. 14), 34 atoms in the conventional cell
Cell: a = 6.231 Å, b = 9.778 Å, c = 6.631 Å, β = 103.73 °
Na ×4 at 0.9164 0.6104 0.8312; neighbours 8 O at 2.30–2.92 Å
Lu ×4 at 0.3735 0.8337 0.9772; neighbours 7 O at 2.15–2.40 Å
B ×4 at 0.1630 0.3997 0.6273; neighbours 3 O at 1.34–1.41 Å
Te ×2 at 0.5000 0.5000 0.0000; neighbours 6 O at 1.89–1.97 Å
O ×4 at 0.0222 0.8276 0.9483; neighbours 1 B at 1.34 Å, 1 Lu at 2.15 Å, 2 Na at 2.30–2.84 Å
O ×4 at 0.5040 0.6512 0.8214; neighbours 1 Te at 1.90 Å, 2 Lu at 2.24–2.30 Å, 1 Na at 2.59 Å
O ×4 at 0.2100 0.4377 0.8390; neighbours 1 B at 1.41 Å, 1 Te at 1.97 Å, 2 Na at 2.48–2.54 Å
O ×4 at 0.6963 0.9388 0.9917; neighbours 1 B at 1.37 Å, 2 Lu at 2.24–2.29 Å, 1 Na at 2.39 Å
O ×4 at 0.6613 0.3833 0.8628; neighbours 1 Te at 1.89 Å, 2 Lu at 2.27–2.40 Å, 2 Na at 2.77–2.92 Å
Volume 196.3 Å³ per formula unit, formation energy -46.51 eV per formula unit